# Crystal structures (computed, from a machine-learned potential, ±0.05 eV per atom)

### LiMnF3
Space group P6_322 (No. 182), 20 atoms in the conventional cell
Cell: a = 5.328 Å, c = 10.367 Å
Li ×4 at 0.6667 0.3333 0.4093
Mn ×2 at 0.6667 0.3333 0.7500
Mn ×2 at 0.0000 0.0000 0.7500
F ×12 at 0.6635 0.6647 0.1411
Volume 63.7 Å³ per formula unit, formation energy -14.85 eV per formula unit

### K15Si92
Space group Pmmm (No. 47), 107 atoms in the conventional cell
Cell: a = 10.253 Å, b = 10.253 Å, c = 20.507 Å
K ×2 at 0.0000 0.0000 0.7509
K ×1 at 0.5000 0.5000 0.5000
K ×4 at 0.5000 0.2502 0.7509
K ×2 at 0.0000 0.5000 0.8757
K ×2 at 0.0000 0.5000 0.3744
K ×2 at 0.2498 0.0000 0.5000
K ×2 at 0.2505 0.0000 0.0000
Si ×2 at 0.5000 0.0000 0.8761
Si ×2 at 0.5000 0.0000 0.3747
Si ×4 at 0.2508 0.5000 0.7506
Si ×2 at 0.0000 0.2497 0.5000
Si ×2 at 0.0000 0.2518 0.0000
Si ×4 at 0.3068 0.0000 0.8101
Si ×4 at 0.3070 0.0000 0.3089
Si ×8 at 0.1190 0.3069 0.7506
Si ×4 at 0.0000 0.1192 0.9038
Si ×4 at 0.0000 0.1188 0.4031
Si ×4 at 0.3820 0.5000 0.8476
Si ×4 at 0.3812 0.5000 0.3464
Si ×4 at 0.5000 0.8052 0.9411
Si ×4 at 0.5000 0.8069 0.4405
Si ×4 at 0.1931 0.6188 0.5000
Si ×4 at 0.1947 0.6179 0.0000
Si ×8 at 0.1857 0.1857 0.8432
Si ×8 at 0.1847 0.1848 0.3420
Si ×8 at 0.3172 0.6828 0.9087
Si ×8 at 0.3152 0.6848 0.4075
Volume 2155.9 Å³ per formula unit, formation energy -0.91 eV per formula unit

### Na3BiN2
Space group Cc (No. 9), 96 atoms in the conventional cell
Cell: a = 14.608 Å, b = 12.033 Å, c = 12.075 Å, β = 126.06 °
Na ×4 at 0.8644 0.1716 0.2216
Na ×4 at 0.6383 0.6591 0.2340
Na ×4 at 0.1010 0.3210 0.9768
Na ×4 at 0.8800 0.4529 0.5332
Na ×4 at 0.8758 0.2870 0.9810
Na ×4 at 0.1543 0.0651 0.7565
Na ×4 at 0.3664 0.5511 0.7581
Na ×4 at 0.1286 0.4239 0.5381
Na ×4 at 0.6071 0.2978 0.9489
Na ×4 at 0.0904 0.6900 0.2290
Na ×4 at 0.4068 0.4458 0.5365
Na ×4 at 0.8725 0.6899 0.2422
Bi ×4 at 0.8509 0.1964 0.4758
Bi ×4 at 0.1125 0.0582 0.9690
Bi ×4 at 0.1469 0.4358 0.2883
Bi ×4 at 0.8809 0.4318 0.2755
N ×4 at 0.7148 0.3002 0.4399
N ×4 at 0.2379 0.3391 0.4690
N ×4 at 0.5258 0.4577 0.7851
N ×4 at 0.0257 0.5318 0.3090
N ×4 at 0.2551 0.5792 0.2958
N ×4 at 0.8171 0.5551 0.3364
N ×4 at 0.9887 0.1679 0.9481
N ×4 at 0.9625 0.3067 0.4538
Volume 107.2 Å³ per formula unit, formation energy 1.22 eV per formula unit